# Crystal structure (calculated, machine-learned potential, ±0.03 eV/atom)

### Er2S3
Space group P2_1/m (No. 11), 20 atoms in the conventional cell
Cell: a = 10.849 Å, b = 3.891 Å, c = 11.142 Å, β = 108.49 °
Er ×2 at 0.3385 0.7500 0.4165; neighbours 6 S at 2.63–2.74 Å
Er ×2 at 0.4553 0.7500 0.8102; neighbours 8 S at 2.78–2.98 Å
Er ×2 at 0.8172 0.7500 0.9954; neighbours 7 S at 2.66–2.90 Å
Er ×2 at 0.0674 0.7500 0.6689; neighbours 6 S at 2.63–2.74 Å
S ×2 at 0.3889 0.7500 0.0374; neighbours 5 Er at 2.78–2.90 Å
S ×2 at 0.6899 0.7500 0.7487; neighbours 4 Er at 2.63–2.84 Å
S ×2 at 0.0218 0.7500 0.8870; neighbours 4 Er at 2.63–2.84 Å
S ×2 at 0.5821 0.7500 0.4015; neighbours 5 Er at 2.70–2.98 Å
S ×2 at 0.2455 0.2500 0.7779; neighbours 5 Er at 2.74–2.93 Å
S ×2 at 0.8984 0.2500 0.5633; neighbours 4 Er at 2.65–2.73 Å
Volume 111.5 Å³ per formula unit, formation energy -2.390 eV/atom